## Relaxed crystal structures (calculated, ±1.2 kcal/mol per atom)

### Sr2P6O17
Space group P2_1 (No. 4), 50 atoms in the conventional cell
Cell: a = 7.137 Å, b = 13.199 Å, c = 7.137 Å, β = 105.43 °
Sr ×2 at 0.6181 0.7818 0.3051; neighbours 8 O at 2.47–3.00 Å
Sr ×2 at 0.6681 0.9963 0.7129; neighbours 9 O at 2.48–3.28 Å
P ×2 at 0.1153 0.7484 0.1735; neighbours 4 O at 1.47–1.64 Å
P ×2 at 0.1134 0.9635 0.1596; neighbours 4 O at 1.45–1.57 Å
P ×2 at 0.1035 0.0611 0.5159; neighbours 4 O at 1.46–1.63 Å
P ×2 at 0.9806 0.2418 0.2596; neighbours 4 O at 1.46–1.56 Å
P ×2 at 0.5557 0.2745 0.2452; neighbours 4 O at 1.47–1.61 Å
P ×2 at 0.5004 0.0527 0.1810; neighbours 4 O at 1.46–1.63 Å
O ×2 at 0.2891 0.6848 0.2510; neighbours 1 P at 1.48 Å, 2 Sr at 2.51–2.61 Å
O ×2 at 0.9615 0.7612 0.2729; neighbours 1 P at 1.47 Å, 1 Sr at 2.54 Å
O ×2 at 0.2113 0.8580 0.1449; neighbours 2 P at 1.57–1.64 Å, 1 Sr at 3.00 Å
O ×2 at 0.9245 0.9754 0.0214; neighbours 1 P at 1.45 Å, 1 Sr at 2.48 Å
O ×2 at 0.1081 0.9657 0.3769; neighbours 2 P at 1.56–1.61 Å
O ×2 at 0.9908 0.0319 0.6507; neighbours 1 P at 1.46 Å, 1 Sr at 2.50 Å
O ×2 at 0.3039 0.1019 0.5803; neighbours 1 P at 1.48 Å, 2 Sr at 2.52–2.88 Å
O ×2 at 0.9705 0.1360 0.3515; neighbours 2 P at 1.55–1.63 Å
O ×2 at 0.7356 0.5445 0.8626; neighbours 2 P at 1.56–1.63 Å
O ×2 at 0.4128 0.4742 0.6722; neighbours 1 P at 1.49 Å, 2 Sr at 2.56–2.67 Å
O ×2 at 0.4569 0.5600 0.0081; neighbours 1 P at 1.46 Å, 1 Sr at 2.53 Å
O ×2 at 0.4610 0.6582 0.7038; neighbours 2 P at 1.59 Å
O ×2 at 0.4655 0.8351 0.5870; neighbours 1 P at 1.48 Å, 2 Sr at 2.60–2.63 Å
O ×2 at 0.5645 0.8008 0.9508; neighbours 1 P at 1.47 Å, 2 Sr at 2.47–3.28 Å
O ×2 at 0.2206 0.7890 0.7576; neighbours 2 P at 1.54–1.61 Å
O ×2 at 0.0144 0.7165 0.9527; neighbours 2 P at 1.56–1.60 Å
O ×2 at 0.8573 0.8066 0.6414; neighbours 1 P at 1.46 Å, 2 Sr at 2.57–2.95 Å
Volume 324.0 Å³ per formula unit, formation energy -1560 kcal/mol

### LaIr2Si2
Space group P4/nmm (No. 129), 10 atoms in the conventional cell, origin choice 2
Cell: a = 4.187 Å, c = 9.884 Å
La ×2 at 0.2500 0.2500 0.2562; neighbours 9 Ir at 3.18–3.65 Å, 9 Si at 3.19–3.80 Å, 4 La at 4.19 Å
Si ×2 at 0.7500 0.7500 0.1285; neighbours 5 Ir at 2.43–2.45 Å, 5 La at 3.22–3.80 Å
Si ×2 at 0.7500 0.2500 0.5000; neighbours 4 Ir at 2.43 Å, 4 La at 3.19 Å
Ir ×2 at 0.7500 0.7500 0.3746; neighbours 5 Si at 2.43 Å, 5 La at 3.18–3.65 Å
Ir ×2 at 0.7500 0.2500 0.0000; neighbours 4 Si at 2.45 Å, 4 Ir at 2.96 Å, 4 La at 3.29 Å
Volume 86.6 Å³ per formula unit, formation energy -115 kcal/mol

### IrCd3
Space group I4/mmm (No. 139), 8 atoms in the conventional cell
Cell: a = 4.059 Å, c = 8.557 Å
Cd ×4 at 0.0000 0.5000 0.2500; neighbours 8 Cd at 2.87–2.95 Å, 4 Ir at 2.95 Å
Cd ×2 at 0.5000 0.5000 0.0000; neighbours 4 Ir at 2.87 Å, 8 Cd at 2.95 Å
Ir ×2 at 0.5000 0.5000 0.5000; neighbours 12 Cd at 2.87–2.95 Å
Volume 70.5 Å³ per formula unit, formation energy 3 kcal/mol

### LiCd4Ge5O15
Space group P-1 (No. 2), 50 atoms in the conventional cell
Cell: a = 7.063 Å, b = 7.909 Å, c = 12.091 Å, α = 106.55 °, β = 92.87 °, γ = 95.59 °
Li ×2 at 0.3439 0.1651 0.6154; neighbours 5 O at 1.96–2.24 Å
Cd ×2 at 0.0591 0.1071 0.1507; neighbours 6 O at 2.22–2.34 Å
Cd ×2 at 0.1336 0.3236 0.4460; neighbours 6 O at 2.22–2.33 Å
Cd ×2 at 0.1874 0.5312 0.7337; neighbours 6 O at 2.21–2.39 Å
Cd ×2 at 0.2632 0.7462 0.0232; neighbours 6 O at 2.16–2.58 Å
Ge ×2 at 0.4294 0.9696 0.8272; neighbours 4 O at 1.72–1.78 Å
Ge ×2 at 0.3525 0.7785 0.5520; neighbours 4 O at 1.72–1.76 Å
Ge ×2 at 0.3034 0.5296 0.2326; neighbours 4 O at 1.73–1.77 Å
Ge ×2 at 0.2305 0.3187 0.9607; neighbours 4 O at 1.72–1.77 Å
Ge ×2 at 0.1039 0.8632 0.3496; neighbours 4 O at 1.71–1.79 Å
O ×2 at 0.4267 0.9526 0.6782; neighbours 2 Ge at 1.76 Å, 1 Li at 2.15 Å
O ×2 at 0.0402 0.1743 0.9761; neighbours 1 Ge at 1.73 Å, 3 Cd at 2.29–2.33 Å
O ×2 at 0.1316 0.3958 0.2755; neighbours 1 Ge at 1.73 Å, 3 Cd at 2.29–2.39 Å
O ×2 at 0.2740 0.9136 0.4701; neighbours 2 Ge at 1.76 Å, 1 Li at 2.24 Å
O ×2 at 0.1810 0.6151 0.5637; neighbours 1 Ge at 1.72 Å, 3 Cd at 2.32 Å
O ×2 at 0.2508 0.8179 0.8469; neighbours 1 Ge at 1.73 Å, 3 Cd at 2.28–2.36 Å
O ×2 at 0.3654 0.4345 0.0924; neighbours 2 Ge at 1.74–1.77 Å
O ×2 at 0.5978 0.8009 0.1183; neighbours 2 Ge at 1.76–1.78 Å, 1 Cd at 2.52 Å
O ×2 at 0.0566 0.0554 0.3217; neighbours 1 Ge at 1.71 Å, 2 Cd at 2.22 Å
O ×2 at 0.2120 0.7295 0.2297; neighbours 2 Ge at 1.77 Å, 1 Cd at 2.58 Å
O ×2 at 0.4370 0.2965 0.5043; neighbours 1 Ge at 1.75 Å, 1 Li at 2.02 Å, 1 Cd at 2.27 Å
O ×2 at 0.0952 0.2556 0.6194; neighbours 1 Ge at 1.73 Å, 1 Li at 1.96 Å, 2 Cd at 2.24–2.33 Å
O ×2 at 0.3492 0.0331 0.1085; neighbours 1 Ge at 1.72 Å, 2 Cd at 2.22 Å
O ×2 at 0.1691 0.4856 0.9053; neighbours 1 Ge at 1.72 Å, 2 Cd at 2.16–2.21 Å
O ×2 at 0.5257 0.5797 0.3129; neighbours 1 Ge at 1.75 Å, 1 Li at 2.06 Å, 1 Cd at 2.32 Å
Volume 321.1 Å³ per formula unit, formation energy -1013 kcal/mol

---

### Nb5Pd4P4
Space group I4/m (No. 87), 26 atoms in the conventional cell
Cell: a = 10.283 Å, c = 3.622 Å
Nb ×8 at 0.6896 0.6231 0.0000; neighbours 5 P at 2.56–2.91 Å, 4 Pd at 2.87–3.01 Å, 8 Nb at 2.95–3.62 Å
Nb ×2 at 0.0000 0.0000 0.0000; neighbours 4 P at 2.59 Å, 10 Nb at 2.95–3.62 Å
P ×8 at 0.2559 0.5609 0.5000; neighbours 3 Pd at 2.35–2.45 Å, 6 Nb at 2.56–2.91 Å
Pd ×8 at 0.8859 0.4058 0.0000; neighbours 3 P at 2.35–2.45 Å, 5 Pd at 2.81–3.04 Å, 4 Nb at 2.87–3.01 Å
Volume 191.5 Å³ per formula unit, formation energy -253 kcal/mol

---

### Sm2Pt4P3
Space group I-4m2 (No. 119), 18 atoms in the conventional cell
Cell: a = 4.098 Å, c = 18.964 Å
Sm ×4 at 0.5000 0.5000 0.1294; neighbours 6 P at 3.07 Å, 9 Pt at 3.16–3.32 Å, 5 Sm at 4.10–4.91 Å
P ×4 at 0.5000 0.5000 0.4260; neighbours 5 Pt at 2.30–2.49 Å, 4 Sm at 3.08 Å
P ×2 at 0.0000 0.5000 0.2500; neighbours 4 Pt at 2.30 Å, 4 Sm at 3.07 Å
Pt ×4 at 0.5000 0.5000 0.3047; neighbours 3 P at 2.30 Å, 5 Sm at 3.16–3.32 Å
Pt ×4 at 0.0000 0.5000 0.4997; neighbours 4 P at 2.48 Å, 4 Pt at 2.90 Å, 4 Sm at 3.19 Å
Volume 159.3 Å³ per formula unit, formation energy -233 kcal/mol

---

### KSmTi4O12
Space group Amm2 (No. 38), 36 atoms in the conventional cell
Cell: a = 7.725 Å, b = 7.861 Å, c = 7.530 Å
K ×2 at 0.0000 0.0000 0.0118; neighbours 12 O at 2.71–2.99 Å
Sm ×2 at 0.5000 0.0000 0.4858; neighbours 12 O at 2.47–2.98 Å
Ti ×8 at 0.2393 0.7677 0.7447; neighbours 6 O at 1.85–2.11 Å
O ×8 at 0.2812 0.7570 0.5010; neighbours 2 Ti at 1.87–1.97 Å, 1 Sm at 2.55 Å, 1 K at 2.97 Å
O ×4 at 0.2540 0.0000 0.2619; neighbours 2 Ti at 2.11 Å, 1 Sm at 2.54 Å, 1 K at 2.72 Å
O ×4 at 0.2847 0.0000 0.7435; neighbours 2 Ti at 1.86 Å, 1 Sm at 2.56 Å, 1 K at 2.99 Å
O ×4 at 0.5000 0.2226 0.2547; neighbours 2 Ti at 2.05 Å, 2 Sm at 2.47–2.98 Å
O ×4 at 0.0000 0.7608 0.7522; neighbours 2 Ti at 1.85 Å, 2 K at 2.71–2.73 Å
Volume 228.6 Å³ per formula unit, formation energy -1082 kcal/mol